Crystal structure (calculated, from a machine-learned potential, ±0.05 eV/atom)

MgNi3
Space group P6_3/mmc (No. 194), 8 atoms in the conventional cell
Cell: a = 5.171 Å, c = 4.150 Å
Mg ×2 at 0.3333 0.6667 0.7500; neighbours 12 Ni at 2.59 Å
Ni ×6 at 0.3202 0.1601 0.7500; neighbours 8 Ni at 2.48–2.69 Å, 4 Mg at 2.59 Å
Volume 48.1 Å³ per formula unit, formation energy -0.047 eV/atom